Crystal structures (computed, ±0.7 kcal/mol per atom)

P2S5
Space group P-1 (No. 2), 28 atoms in the conventional cell
Cell: a = 8.979 Å, b = 9.118 Å, c = 9.162 Å, α = 92.35 °, β = 101.40 °, γ = 109.68 °
P ×2; neighbours 4 S at 1.91–2.10 Å
P ×2; neighbours 4 S at 1.91–2.10 Å
P ×2; neighbours 4 S at 1.91–2.10 Å
P ×2; neighbours 4 S at 1.91–2.10 Å
S ×2; neighbours 1 P at 1.91 Å
S ×2; neighbours 2 P at 2.09 Å
S ×2; neighbours 2 P at 2.10 Å
S ×2; neighbours 2 P at 2.10 Å
S ×2; neighbours 1 P at 1.91 Å
S ×2; neighbours 2 P at 2.10 Å
S ×2; neighbours 2 P at 2.09 Å
S ×2; neighbours 1 P at 1.91 Å
S ×2; neighbours 2 P at 2.09 Å
S ×2; neighbours 1 P at 1.91 Å
Volume 171.9 Å³ per formula unit, formation energy -32 kcal/mol

P2S7
Space group P-1 (No. 2), 18 atoms in the conventional cell
Cell: a = 5.963 Å, b = 6.479 Å, c = 11.007 Å, α = 82.83 °, β = 89.27 °, γ = 84.90 °
P ×2; neighbours 4 S at 1.92–2.12 Å
P ×2; neighbours 4 S at 1.92–2.12 Å
S ×2; neighbours 1 P at 1.92 Å
S ×2; neighbours 2 P at 2.11 Å
S ×2; neighbours 1 S at 2.06 Å, 1 P at 2.10 Å
S ×2; neighbours 2 S at 2.06 Å
S ×2; neighbours 1 S at 2.06 Å, 1 P at 2.10 Å
S ×2; neighbours 1 P at 1.92 Å
S ×2; neighbours 2 P at 2.11 Å
Volume 210.1 Å³ per formula unit, formation energy -36 kcal/mol